# Crystal structure (calculated, machine-learned potential, ±0.03 eV/atom)

Sm3I
Space group P6_3/mmc (No. 194), 8 atoms in the conventional cell
Cell: a = 6.907 Å, c = 5.783 Å
Sm ×6 at 0.1673 0.3346 0.2500; neighbours 4 I at 3.45–3.51 Å
I ×2 at 0.3333 0.6667 0.7500; neighbours 12 Sm at 3.45–3.51 Å
Volume 119.5 Å³ per formula unit, formation energy -0.205 eV/atom
Same arrangement of atoms: Pr3I

---

# Crystal structures (±0.04 eV per atom)

Tl3SnI5
Space group P2_12_12_1 (No. 19), 36 atoms in the conventional cell
Cell: a = 8.771 Å, b = 9.544 Å, c = 15.946 Å
Tl ×4 at 0.9443 0.4073 0.2132; neighbours 8 I at 3.38–3.83 Å
Tl ×4 at 0.2165 0.2945 0.0562; neighbours 8 I at 3.38–3.77 Å
Tl ×4 at 0.5791 0.6753 0.0274; neighbours 7 I at 3.40–3.59 Å
Sn ×4 at 0.5724 0.0582 0.2009; neighbours 7 I at 2.99–3.70 Å
I ×4 at 0.8999 0.0496 0.1075; neighbours 1 Sn at 3.24 Å, 5 Tl at 3.41–3.83 Å
I ×4 at 0.5840 0.4983 0.4806; neighbours 1 Sn at 3.25 Å, 5 Tl at 3.38–3.83 Å
I ×4 at 0.7641 0.1565 0.3501; neighbours 1 Sn at 3.06 Å, 5 Tl at 3.53–3.77 Å
I ×4 at 0.5844 0.3490 0.1316; neighbours 2 Sn at 2.99–3.61 Å, 4 Tl at 3.46–3.53 Å
I ×4 at 0.7322 0.7025 0.2272; neighbours 2 Sn at 3.22–3.70 Å, 4 Tl at 3.38–3.59 Å
Volume 333.7 Å³ per formula unit, formation energy -5.47 eV per formula unit

SnUI6
Space group P-31c (No. 163), 16 atoms in the conventional cell
Cell: a = 7.428 Å, c = 13.805 Å
U ×2 at 0.0000 0.0000 0.5000; neighbours 6 I at 3.00 Å
Sn ×2 at 0.6667 0.3333 0.7500; neighbours 6 I at 3.14 Å
I ×12 at 0.6568 0.9775 0.6230; neighbours 1 U at 3.00 Å, 1 Sn at 3.14 Å
Volume 329.8 Å³ per formula unit, formation energy -6.87 eV per formula unit
Same arrangement of atoms: CaUI6, PbThI6, UGeI6, CaThI6

SrI2
Space group Pnma (No. 62), 12 atoms in the conventional cell
Cell: a = 12.241 Å, b = 4.902 Å, c = 8.342 Å
Sr ×4 at 0.6702 0.2500 0.1306; neighbours 7 I at 3.28–3.40 Å
I ×4 at 0.8926 0.2500 0.3737; neighbours 4 Sr at 3.34–3.40 Å
I ×4 at 0.8803 0.2500 0.8812; neighbours 3 Sr at 3.28–3.31 Å
Volume 125.1 Å³ per formula unit, formation energy -5.88 eV per formula unit